Mixtures of solids and their lowest-energy products at 0 K (computed)

BiF3 + AlF3: no products of lower energy found
CdCl2 + Eu = Cd + EuCl2   -4.47 ± 0.08 eV
TiSe2 + Nd2Se3: no products of lower energy found
CrI3 + ScI3: no products of lower energy found
3 Tc2O7 + 14 Sc = 6 Tc + 7 Sc2O3   -106.54 ± 0.8 eV
DyF3 + Tc: no products of lower energy found